# Relaxed crystal structures (calculated, ±0.05 eV/atom)

LiY3
Space group Fm-3m (No. 225), 16 atoms in the conventional cell
Cell: a = 7.807 Å
Li ×4 at 0.5000 0.5000 0.0000; neighbours 14 Y at 3.38–3.90 Å
Y ×8 at 0.2500 0.2500 0.2500; neighbours 10 Y at 3.38–3.90 Å, 4 Li at 3.38 Å
Y ×4 at 0.5000 0.0000 0.0000; neighbours 8 Y at 3.38 Å, 6 Li at 3.90 Å
Volume 119.0 Å³ per formula unit, formation energy 0.220 eV/atom
Same arrangement of atoms: ScAu3, Na3Ag, K3Tb, Eu3V

Li3Y
Space group P2_1/m (No. 11), 8 atoms in the conventional cell
Cell: a = 6.125 Å, b = 3.391 Å, c = 9.036 Å, β = 99.34 °
Li ×2 at 0.6204 0.7500 0.8945; neighbours 7 Li at 2.78–3.10 Å, 2 Y at 3.55 Å
Li ×2 at 0.6915 0.7500 0.2774; neighbours 4 Li at 2.79–2.82 Å, 4 Y at 3.19–3.34 Å
Li ×2 at 0.0706 0.7500 0.8827; neighbours 7 Li at 2.78–3.05 Å, 2 Y at 3.47 Å
Y ×2 at 0.7697 0.2500 0.5810; neighbours 8 Li at 3.19–3.55 Å, 6 Y at 3.39–3.79 Å
Volume 92.6 Å³ per formula unit, formation energy 0.111 eV/atom

LiY3
Space group I4/mmm (No. 139), 8 atoms in the conventional cell
Cell: a = 4.751 Å, c = 10.589 Å
Li ×2 at 0.5000 0.5000 0.5000; neighbours 12 Y at 3.36–3.56 Å
Y ×4 at 0.5000 0.0000 0.7500; neighbours 8 Y at 3.36–3.56 Å, 4 Li at 3.56 Å
Y ×2 at 0.5000 0.5000 0.0000; neighbours 4 Li at 3.36 Å, 8 Y at 3.56 Å
Volume 119.5 Å³ per formula unit, formation energy 0.232 eV/atom
Same arrangement of atoms: ScPb3

LiY2Zn
Space group P4/mmm (No. 123), 4 atoms in the conventional cell
Cell: a = 5.087 Å, c = 3.649 Å
Li ×1 at 0.0000 0.0000 0.5000; neighbours 8 Y at 3.13 Å
Y ×2 at 0.0000 0.5000 0.0000; neighbours 4 Zn at 3.13 Å, 4 Li at 3.13 Å, 6 Y at 3.60–3.65 Å
Zn ×1 at 0.5000 0.5000 0.5000; neighbours 8 Y at 3.13 Å
Volume 94.4 Å³ per formula unit, formation energy -0.136 eV/atom
Same arrangement of atoms: NaBa2Tl, Ca2HgGe, Ca2TlIn, Y2NiCu